Crystal structures of MgCr2O6 (computed, ±6 kJ/mol)

a) Pc, 90.4 Å³ per formula unit, energy above the lowest 55.7 kJ/mol
   Mg: 7 O at 2.01–2.55 Å
   Cr: 6 O at 1.68–2.13 Å
   O: 2 Cr at 1.68–2.13 Å, 1 to 2 Mg at 2.01–2.55 Å
b) P1, 128.3 Å³ per formula unit, energy above the lowest 0.0 kJ/mol
   Mg: 6 O at 2.03–2.24 Å
   Cr: 4 O at 1.61–1.83 Å
   O: 1 to 2 Cr at 1.61–1.83 Å, 1 Mg at 2.03–2.24 Å
c) P1, 137.9 Å³ per formula unit, energy above the lowest 24.6 kJ/mol
   Mg: 5 O at 1.97–2.12 Å
   Cr: 4 O at 1.63–1.83 Å
   O: 1 to 2 Cr at 1.63–1.83 Å, 0 to 1 Mg at 1.97–2.12 Å